# Crystal structures (calculated, ±0.05 eV/atom)

Na2LiYBr6
Space group Fm-3m (No. 225), 40 atoms in the conventional cell
Cell: a = 10.739 Å
Na ×8 at 0.7500 0.7500 0.7500
Li ×4 at 0.5000 0.5000 0.5000; neighbours 6 Br at 2.63 Å
Y ×4 at 0.5000 0.5000 0.0000; neighbours 6 Br at 2.74 Å
Br ×24 at 0.2550 0.0000 0.0000; neighbours 1 Li at 2.63 Å, 1 Y at 2.74 Å
Volume 309.6 Å³ per formula unit, formation energy -1.810 eV/atom

---

Rb2CuAuCl6
Space group I4/mmm (No. 139), 20 atoms in the conventional cell
Cell: a = 7.038 Å, c = 10.480 Å
Rb ×4 at 0.0000 0.5000 0.7500; neighbours 12 Cl at 3.55–3.62 Å
Cu ×2 at 0.0000 0.0000 0.5000; neighbours 6 Cl at 2.18–2.66 Å
Au ×2 at 0.0000 0.0000 0.0000; neighbours 4 Cl at 2.32 Å
Cl ×8 at 0.7326 0.2674 0.5000; neighbours 1 Au at 2.32 Å, 1 Cu at 2.66 Å, 4 Rb at 3.62 Å
Cl ×4 at 0.0000 0.0000 0.7076; neighbours 1 Cu at 2.18 Å, 4 Rb at 3.55 Å
Volume 259.6 Å³ per formula unit, formation energy -1.262 eV/atom

---

FeP4O12
Space group P-1 (No. 2), 34 atoms in the conventional cell
Cell: a = 5.008 Å, b = 9.805 Å, c = 10.491 Å, α = 72.89 °, β = 85.97 °, γ = 83.75 °
Fe ×1 at 0.0000 0.5000 0.0000; neighbours 6 O at 1.97–2.01 Å
Fe ×1 at 0.0000 0.0000 0.5000; neighbours 6 O at 1.96–2.00 Å
P ×2 at 0.5056 0.0525 0.3061; neighbours 4 O at 1.48–1.60 Å
P ×2 at 0.7936 0.3545 0.7935; neighbours 4 O at 1.45–1.64 Å
P ×2 at 0.4559 0.7166 0.9459; neighbours 4 O at 1.49–1.59 Å
P ×2 at 0.8090 0.7739 0.3626; neighbours 4 O at 1.48–1.57 Å
O ×2 at 0.2506 0.3200 0.0367; neighbours 1 P at 1.49 Å, 1 Fe at 2.01 Å
O ×2 at 0.0142 0.1784 0.5542; neighbours 1 P at 1.48 Å, 1 Fe at 2.00 Å
O ×2 at 0.7888 0.9231 0.6697; neighbours 1 P at 1.48 Å, 1 Fe at 1.99 Å
O ×2 at 0.6839 0.2439 0.9280; neighbours 2 P at 1.58–1.61 Å
O ×2 at 0.3935 0.6159 0.3133; neighbours 1 P at 1.45 Å
O ×2 at 0.6791 0.0869 0.3999; neighbours 1 P at 1.49 Å, 1 Fe at 1.96 Å
O ×2 at 0.0575 0.2502 0.7672; neighbours 2 P at 1.54–1.64 Å
O ×2 at 0.3007 0.6148 0.9073; neighbours 1 P at 1.49 Å, 1 Fe at 2.00 Å
O ×2 at 0.9021 0.4726 0.8311; neighbours 1 P at 1.49 Å, 1 Fe at 1.97 Å
O ×2 at 0.5897 0.1279 0.1575; neighbours 2 P at 1.57–1.59 Å
O ×2 at 0.4286 0.1106 0.6932; neighbours 2 P at 1.57–1.60 Å
O ×2 at 0.7003 0.6366 0.4595; neighbours 1 P at 1.55 Å
Volume 244.5 Å³ per formula unit, formation energy -2.117 eV/atom

---

Fe2Mo4N
Space group Fd-3m (No. 227), 112 atoms in the conventional cell, origin choice 2
Cell: a = 11.246 Å
Fe ×32 at 0.9580 0.9580 0.2920; neighbours 9 Mo at 2.43–2.87 Å, 3 Fe at 2.64 Å
Mo ×48 at 0.3155 0.1250 0.1250; neighbours 2 N at 2.12 Å, 4 Fe at 2.67–2.87 Å, 2 Mo at 2.87 Å
Mo ×16 at 0.5000 0.2500 0.2500; neighbours 6 Fe at 2.43 Å, 6 Mo at 2.87 Å
N ×16 at 0.0000 0.0000 0.0000; neighbours 6 Mo at 2.12 Å
Volume 88.9 Å³ per formula unit, formation energy -0.091 eV/atom

---

Ni3Ti2Te3O16
Space group Cm (No. 8), 48 atoms in the conventional cell
Cell: a = 10.406 Å, b = 5.951 Å, c = 9.137 Å, β = 90.84 °
Ti ×2 at 0.3193 0.0000 0.4884; neighbours 6 O at 1.71–2.39 Å
Ti ×2 at 0.1372 0.5000 0.0394; neighbours 6 O at 1.70–2.61 Å
Ni ×2 at 0.1773 0.0000 0.7913; neighbours 6 O at 2.05–2.09 Å
Ni ×4 at 0.0786 0.2490 0.2952; neighbours 6 O at 2.01–2.13 Å
Te ×4 at 0.4256 0.7508 0.7838; neighbours 6 O at 1.87–1.99 Å
Te ×2 at 0.3267 0.5000 0.2861; neighbours 6 O at 1.88–1.97 Å
O ×4 at 0.4019 0.7480 0.4010; neighbours 1 Ti at 1.91 Å, 1 Te at 1.97 Å, 1 Ni at 2.09 Å
O ×2 at 0.4921 0.0000 0.6630; neighbours 2 Te at 1.98 Å, 1 Ti at 2.39 Å
O ×2 at 0.3538 0.0000 0.9017; neighbours 2 Te at 1.99 Å, 1 Ni at 2.08 Å
O ×2 at 0.0028 0.0000 0.6753; neighbours 2 Te at 1.97 Å, 1 Ni at 2.09 Å
O ×2 at 0.4850 0.5000 0.1904; neighbours 1 Te at 1.88 Å, 2 Ni at 2.01 Å
O ×4 at 0.2776 0.7766 0.6668; neighbours 1 Te at 1.87 Å, 1 Ni at 2.05 Å, 1 Ti at 2.15 Å
O ×2 at 0.3496 0.5000 0.8920; neighbours 2 Te at 1.96 Å, 1 Ti at 2.61 Å
O ×2 at 0.1681 0.0000 0.4139; neighbours 1 Ti at 1.71 Å, 2 Ni at 2.05 Å
O ×4 at 0.2388 0.2880 0.1547; neighbours 1 Ti at 1.95 Å, 1 Te at 1.96 Å, 1 Ni at 2.13 Å
O ×2 at 0.1750 0.5000 0.3977; neighbours 1 Te at 1.89 Å, 2 Ni at 2.02 Å
O ×4 at 0.0792 0.2522 0.8938; neighbours 1 Te at 1.88 Å, 1 Ni at 2.05 Å, 1 Ti at 2.07 Å
O ×2 at 0.0103 0.5000 0.1541; neighbours 1 Ti at 1.70 Å, 2 Ni at 2.09 Å
Volume 282.9 Å³ per formula unit, formation energy -1.582 eV/atom

---

Ca3Ta2N4
Space group P-1 (No. 2), 18 atoms in the conventional cell
Cell: a = 5.935 Å, b = 7.167 Å, c = 7.558 Å, α = 105.38 °, β = 99.41 °, γ = 92.05 °
Ca ×2 at 0.0858 0.2702 0.0251; neighbours 3 N at 2.36–2.49 Å
Ca ×2 at 0.3318 0.8512 0.7864; neighbours 4 N at 2.28–3.00 Å
Ca ×2 at 0.7518 0.9239 0.5932; neighbours 5 N at 2.36–3.12 Å
Ta ×2 at 0.4863 0.6515 0.1774; neighbours 4 N at 1.94–2.20 Å
Ta ×2 at 0.9374 0.3727 0.6149; neighbours 4 N at 1.97–2.07 Å
N ×2 at 0.4810 0.3714 0.0924; neighbours 2 Ta at 1.94–2.04 Å, 2 Ca at 2.28–2.36 Å
N ×2 at 0.9863 0.6645 0.6491; neighbours 2 Ta at 2.04–2.07 Å, 3 Ca at 2.33–2.49 Å
N ×2 at 0.8184 0.7782 0.2893; neighbours 2 Ta at 2.00–2.08 Å, 4 Ca at 2.36–3.12 Å
N ×2 at 0.6294 0.2369 0.5543; neighbours 2 Ta at 1.97–2.20 Å, 3 Ca at 2.45–2.53 Å
Volume 152.4 Å³ per formula unit, formation energy -0.902 eV/atom

---

Mn3TeO8
Space group Cc (No. 9), 48 atoms in the conventional cell
Cell: a = 5.937 Å, b = 9.989 Å, c = 9.122 Å, β = 93.02 °
Mn ×4 at 0.5047 0.3352 0.2053; neighbours 6 O at 1.88–2.20 Å
Mn ×4 at 0.2569 0.0857 0.2119; neighbours 6 O at 1.88–1.98 Å
Mn ×4 at 0.7510 0.0868 0.2096; neighbours 6 O at 1.90–2.24 Å
Te ×4 at 0.4992 0.1602 0.4863; neighbours 6 O at 1.89–1.96 Å
O ×4 at 0.5121 0.3209 0.5961; neighbours 1 Te at 1.89 Å, 2 Mn at 1.98–2.12 Å
O ×4 at 0.2702 0.2308 0.3458; neighbours 2 Mn at 1.89–2.20 Å, 1 Te at 1.95 Å
O ×4 at 0.4915 0.1663 0.1126; neighbours 3 Mn at 1.88–1.91 Å
O ×4 at 0.0113 0.0027 0.2986; neighbours 3 Mn at 1.88–1.90 Å
O ×4 at 0.2719 0.0807 0.6000; neighbours 1 Te at 1.92 Å, 2 Mn at 1.95–2.07 Å
O ×4 at 0.7125 0.2328 0.3507; neighbours 1 Te at 1.96 Å, 2 Mn at 1.97–2.04 Å
O ×4 at 0.4744 0.0131 0.3461; neighbours 2 Mn at 1.88–2.24 Å, 1 Te at 1.95 Å
O ×4 at 0.7436 0.0777 0.5942; neighbours 1 Te at 1.90 Å, 2 Mn at 1.95–2.01 Å
Volume 135.1 Å³ per formula unit, formation energy -1.627 eV/atom

---

CaGaH5
Space group P2_1 (No. 4), 14 atoms in the conventional cell
Cell: a = 6.544 Å, b = 4.305 Å, c = 6.668 Å, β = 103.07 °
Ca ×2 at 0.8254 0.9949 0.8286; neighbours 7 H at 2.23–2.33 Å
Ga ×2 at 0.7143 0.2436 0.2990; neighbours 4 H at 1.58–1.59 Å
H ×2 at 0.6644 0.0792 0.4966; neighbours 1 Ga at 1.59 Å, 1 Ca at 2.26 Å
H ×2 at 0.8721 0.4944 0.9176; neighbours 3 Ca at 2.23–2.30 Å
H ×2 at 0.5244 0.4652 0.2038; neighbours 1 Ga at 1.58 Å, 1 Ca at 2.25 Å
H ×2 at 0.9221 0.4450 0.3670; neighbours 1 Ga at 1.59 Å, 1 Ca at 2.33 Å
H ×2 at 0.7398 0.9795 0.1428; neighbours 1 Ga at 1.58 Å, 1 Ca at 2.29 Å
Volume 91.5 Å³ per formula unit, formation energy -0.218 eV/atom